Crystal structure (calculated, machine-learned potential, ±3 kJ/mol per atom)

### LiCuCO3
Space group P2_1/c (No. 14), 24 atoms in the conventional cell
Cell: a = 4.635 Å, b = 3.029 Å, c = 16.585 Å, β = 95.02 °
Li ×4 at 0.1793 0.2519 0.0599; neighbours 5 O at 1.91–2.15 Å
Cu ×4 at 0.7090 0.1737 0.2793; neighbours 3 O at 1.90–2.30 Å
C ×4 at 0.7164 0.8322 0.1170; neighbours 3 O at 1.26–1.30 Å
O ×4 at 0.8516 0.7570 0.0556; neighbours 1 C at 1.26 Å, 3 Li at 1.91–2.15 Å
O ×4 at 0.8554 0.0054 0.1802; neighbours 1 C at 1.29 Å, 2 Cu at 1.90–2.30 Å
O ×4 at 0.4422 0.7443 0.1167; neighbours 1 C at 1.30 Å, 1 Cu at 1.93 Å, 2 Li at 2.10–2.13 Å
Volume 58.0 Å³ per formula unit, formation energy −904 kJ/mol

Crystal structures (±0.03 eV/atom)

### LiCu3C3O9
Space group P1 (No. 1), 48 atoms in the conventional cell
Cell: a = 3.283 Å, b = 13.486 Å, c = 13.798 Å, α = 61.88 °, β = 84.29 °, γ = 88.14 °
Li ×1 at 0.4660 0.4393 0.4598
Li ×1 at 0.5480 0.1195 0.1208
Li ×1 at 0.4451 0.7682 0.8153
Cu ×1 at 0.9198 0.5347 0.2295
Cu ×1 at 0.9623 0.2492 0.2137
Cu ×1 at 0.1386 0.8777 0.2009
Cu ×1 at 0.9570 0.1697 0.6241
Cu ×1 at 0.1949 0.9439 0.5306
Cu ×1 at 0.8251 0.5980 0.5543
Cu ×1 at 0.8935 0.8983 0.9054
Cu ×1 at 0.0597 0.5342 0.8746
Cu ×1 at 0.1751 0.2801 0.8475
C ×1 at 0.9254 0.6533 0.0032
C ×1 at 0.1748 0.3479 0.3024
C ×1 at 0.0088 0.3652 0.6294
C ×1 at 0.0508 0.0139 0.3115
C ×1 at 0.5738 0.6720 0.3393
C ×1 at 0.5065 0.9655 0.6958
C ×1 at 0.8216 0.6496 0.6931
C ×1 at 0.9130 0.9799 0.0185
C ×1 at 0.4861 0.3245 0.0012
O ×1 at 0.1018 0.8851 0.0454
O ×1 at 0.7786 0.6494 0.0942
O ×1 at 0.0676 0.5685 0.9960
O ×1 at 0.7241 0.5845 0.3357
O ×1 at 0.5784 0.2987 0.0982
O ×1 at 0.9781 0.3954 0.2136
O ×1 at 0.2299 0.4118 0.3456
O ×1 at 0.8430 0.0067 0.0964
O ×1 at 0.9396 0.4625 0.5453
O ×1 at 0.0143 0.1059 0.2163
O ×1 at 0.2812 0.2480 0.3338
O ×1 at 0.9670 0.0219 0.3980
O ×1 at 0.2288 0.2992 0.6027
O ×1 at 0.1775 0.9244 0.3101
O ×1 at 0.5381 0.7623 0.2491
O ×1 at 0.6573 0.0574 0.6210
O ×1 at 0.4711 0.6668 0.4338
O ×1 at 0.3499 0.8934 0.6737
O ×1 at 0.4907 0.9367 0.8008
O ×1 at 0.8014 0.0338 0.9230
O ×1 at 0.7016 0.7128 0.6001
O ×1 at 0.7494 0.6632 0.7797
O ×1 at 0.0225 0.5598 0.7073
O ×1 at 0.9312 0.7505 0.9139
O ×1 at 0.8703 0.3421 0.7256
O ×1 at 0.4991 0.4275 0.9244
O ×1 at 0.3803 0.2448 0.9828
Volume 178.7 Å³ per formula unit, formation energy -1.289 eV/atom

### LiCuC2O5
Space group C2/c (No. 15), 72 atoms in the conventional cell
Cell: a = 10.111 Å, b = 10.404 Å, c = 9.341 Å, β = 117.63 °
Li ×8 at 0.6845 0.1156 0.1046
Cu ×4 at 0.5000 0.9662 0.2500
Cu ×4 at 0.0000 0.9722 0.2500
C ×8 at 0.4027 0.7637 0.3664
C ×8 at 0.7913 0.0868 0.4461
O ×8 at 0.4893 0.8550 0.4343
O ×8 at 0.3301 0.7407 0.2220
O ×8 at 0.6864 0.0748 0.3094
O ×8 at 0.6872 0.4814 0.4321
O ×8 at 0.8976 0.8209 0.9829
Volume 108.8 Å³ per formula unit, formation energy -1.461 eV/atom